Relaxed crystal structure (computed, ±0.03 eV/atom)

Na3CaYSiS2O12
Space group Cc (No. 9), 240 atoms in the conventional cell
Cell: a = 15.638 Å, b = 9.182 Å, c = 22.864 Å, β = 90.46 °
Na ×4; neighbours 6 O at 2.26–2.81 Å
Na ×4; neighbours 6 O at 2.30–2.96 Å
Na ×4; neighbours 7 O at 2.31–2.84 Å
Na ×4; neighbours 7 O at 2.20–3.02 Å
Na ×4; neighbours 7 O at 2.33–3.02 Å
Na ×4; neighbours 8 O at 2.30–2.95 Å
Na ×4; neighbours 6 O at 2.25–2.74 Å
Na ×4; neighbours 6 O at 2.34–2.84 Å
Na ×4; neighbours 6 O at 2.38–3.00 Å
Ca ×4; neighbours 6 O at 2.28–2.58 Å
Ca ×4; neighbours 6 O at 2.24–2.41 Å
Ca ×4; neighbours 6 O at 2.18–2.52 Å
Y ×4; neighbours 7 O at 2.09–2.50 Å
Y ×4; neighbours 7 O at 2.14–2.68 Å
Y ×4; neighbours 6 O at 2.11–2.40 Å
Si ×4; neighbours 4 O at 1.62–1.68 Å
Si ×4; neighbours 4 O at 1.63 Å
Si ×4; neighbours 4 O at 1.61–1.64 Å
S ×4; neighbours 4 O at 1.45–1.49 Å
S ×4; neighbours 4 O at 1.47 Å
S ×4; neighbours 4 O at 1.44–1.50 Å
S ×4; neighbours 4 O at 1.46–1.48 Å
S ×4; neighbours 4 O at 1.46–1.48 Å
S ×4; neighbours 4 O at 1.46–1.48 Å
O ×4; neighbours 1 Si at 1.62 Å, 1 Ca at 2.29 Å, 2 Na at 2.30–2.64 Å
O ×4; neighbours 1 S at 1.45 Å, 1 Ca at 2.28 Å
O ×4; neighbours 1 S at 1.47 Å, 1 Ca at 2.31 Å, 1 Na at 2.42 Å
O ×4; neighbours 1 Si at 1.65 Å, 1 Y at 2.09 Å, 1 Na at 2.46 Å
O ×4; neighbours 1 S at 1.47 Å, 1 Na at 2.43 Å, 1 Y at 2.46 Å
O ×4; neighbours 1 S at 1.49 Å, 1 Y at 2.33 Å, 1 Na at 2.74 Å
O ×4; neighbours 1 S at 1.44 Å, 1 Ca at 2.28 Å
O ×4; neighbours 1 S at 1.46 Å, 1 Ca at 2.33 Å, 1 Na at 2.53 Å
O ×4; neighbours 1 Si at 1.63 Å, 1 Na at 2.30 Å, 1 Ca at 2.41 Å, 1 Y at 2.43 Å
O ×4; neighbours 1 S at 1.50 Å, 1 Y at 2.26 Å, 1 Na at 2.42 Å
O ×4; neighbours 1 Si at 1.63 Å, 1 Y at 2.14 Å, 1 Na at 2.43 Å
O ×4; neighbours 1 S at 1.48 Å, 1 Y at 2.41 Å, 2 Na at 2.55–2.96 Å
O ×4; neighbours 1 S at 1.48 Å, 1 Ca at 2.52 Å, 1 Y at 2.68 Å
O ×4; neighbours 1 S at 1.46 Å, 1 Ca at 2.31 Å, 1 Na at 2.41 Å
O ×4; neighbours 1 Si at 1.64 Å, 1 Ca at 2.18 Å, 3 Na at 2.33–2.91 Å
O ×4; neighbours 1 S at 1.47 Å, 1 Y at 2.29 Å
O ×4; neighbours 1 Si at 1.64 Å, 1 Y at 2.11 Å, 2 Na at 2.30–2.88 Å
O ×4; neighbours 1 S at 1.47 Å, 1 Y at 2.31 Å
O ×4; neighbours 1 S at 1.46 Å, 3 Na at 2.36–3.02 Å, 1 Ca at 2.58 Å
O ×4; neighbours 1 Si at 1.61 Å, 1 Ca at 2.32 Å, 2 Na at 2.33 Å
O ×4; neighbours 1 S at 1.46 Å, 2 Na at 2.30–2.42 Å, 1 Ca at 2.33 Å
O ×4; neighbours 1 S at 1.47 Å, 3 Na at 2.39–3.02 Å, 1 Y at 2.47 Å
O ×4; neighbours 1 S at 1.47 Å, 1 Y at 2.50 Å, 2 Na at 2.52–2.62 Å
O ×4; neighbours 1 Si at 1.64 Å, 3 Na at 2.20–2.99 Å, 1 Y at 2.22 Å
O ×4; neighbours 1 Si at 1.62 Å, 1 Ca at 2.24 Å, 2 Na at 2.26–2.34 Å
O ×4; neighbours 1 S at 1.47 Å, 1 Ca at 2.33 Å, 2 Na at 2.38–2.81 Å
O ×4; neighbours 1 S at 1.47 Å, 1 Ca at 2.34 Å, 2 Na at 2.40–2.61 Å
O ×4; neighbours 1 S at 1.48 Å, 1 Y at 2.34 Å, 2 Na at 2.48–2.84 Å
O ×4; neighbours 1 S at 1.48 Å, 1 Y at 2.43 Å, 3 Na at 2.54–2.95 Å
O ×4; neighbours 1 Si at 1.64 Å, 1 Y at 2.16 Å, 2 Na at 2.38–2.64 Å
O ×4; neighbours 1 S at 1.46 Å, 1 Ca at 2.27 Å, 2 Na at 2.67–2.84 Å
O ×4; neighbours 1 Si at 1.63 Å, 3 Na at 2.31–2.73 Å, 1 Ca at 2.36 Å
O ×4; neighbours 1 S at 1.47 Å, 2 Na at 2.40–2.53 Å, 1 Ca at 2.45 Å
O ×4; neighbours 1 Si at 1.68 Å, 1 Y at 2.13 Å, 3 Na at 2.33–2.79 Å
O ×4; neighbours 1 S at 1.47 Å, 1 Y at 2.25 Å, 1 Na at 3.00 Å
O ×4; neighbours 1 S at 1.47 Å, 1 Y at 2.40 Å, 2 Na at 2.64–2.96 Å
Volume 273.6 Å³ per formula unit, formation energy -2.557 eV/atom